# Relaxed crystal structure (calculated, machine-learned potential, ±1.2 kcal/mol per atom)

### Mg6WMn
Space group Amm2 (No. 38), 16 atoms in the conventional cell
Cell: a = 4.801 Å, b = 5.962 Å, c = 10.775 Å
Mg ×4 at 0.0000 0.2622 0.0813
Mg ×2 at 0.0000 0.0000 0.3280
Mg ×4 at 0.5000 0.7447 0.4223
Mg ×2 at 0.5000 0.0000 0.1697
Mn ×2 at 0.0000 0.5000 0.3096
W ×2 at 0.5000 0.5000 0.1853
Volume 154.2 Å³ per formula unit, formation energy 57 kcal/mol